Polymorphs of MgCu2HgSnS4 (calculated, machine-learned potential, ±7 meV/atom)

a) I222, 189.3 Å³ per formula unit, relative energy 42 meV/atom
   Mg: 4 S at 2.50 Å
   Cu: 4 S at 2.38–2.50 Å
   Sn: 4 S at 2.79 Å
   Hg: 4 S at 2.55 Å
   S: 2 Cu at 2.38–2.50 Å, 1 Mg at 2.50 Å, 1 Hg at 2.55 Å, 1 Sn at 2.79 Å

b) Fmm2, 199.1 Å³ per formula unit, relative energy 0 meV/atom
   Mg: 4 S at 2.37–2.39 Å
   Cu: 4 S at 2.39–2.44 Å
   Sn: 4 S at 2.74–2.80 Å
   Hg: 4 S at 2.57–2.58 Å
   S: 1 Mg at 2.37 Å, 2 Cu at 2.39 Å, 1 Hg at 2.58 Å, 1 Sn at 2.74 Å
   S: 1 Mg at 2.39 Å, 2 Cu at 2.44 Å, 1 Hg at 2.57 Å, 1 Sn at 2.80 Å


Polymorphs of MgCu2Ir4S8

A) F-43m, 269.6 Å³ per formula unit, relative energy 335 meV/atom
   Mg: 4 S at 2.19 Å
   Cu: 4 S at 2.25–2.49 Å
   Ir: 6 S at 2.33–2.63 Å
   S: 3 Ir at 2.33–2.63 Å, 1 Cu at 2.25–2.49 Å, 0 to 1 Mg at 2.19 Å

B) R-3m, 248.0 Å³ per formula unit, relative energy 0 meV/atom
   Mg: 6 S at 2.61 Å
   Cu: 4 S at 2.21–2.45 Å
   Ir: 6 S at 2.35–2.38 Å
   S: 3 Ir at 2.35–2.38 Å, 1 Cu at 2.21–2.45 Å, 0 to 1 Mg at 2.61 Å

C) Imm2, 258.8 Å³ per formula unit, relative energy 58 meV/atom
   Mg: 4 S at 2.27–2.50 Å
   Cu: 4 S at 2.16–2.94 Å
   Ir: 6 S at 2.34–2.48 Å
   S: 3 Ir at 2.34–2.48 Å, 1 Cu at 2.16–2.94 Å, 0 to 1 Mg at 2.27–2.50 Å


Polymorphs of MgCu2Mn2V2O8

A) Pm, 183.6 Å³ per formula unit, relative energy 70 meV/atom
   Mg: 4 O at 1.95–2.00 Å
   Mn: 5 O at 2.03–2.27 Å
   V: 4 O at 1.78–1.83 Å
   Cu: 2 O at 1.83–1.86 Å
   O: 1 V at 1.78–1.83 Å, 0 to 1 Cu at 1.83–1.86 Å, 0 to 1 Mg at 1.95–2.00 Å, 0 to 2 Mn at 2.03–2.27 Å

B) P1, 171.4 Å³ per formula unit, relative energy 0 meV/atom
   Mg: 6 O at 2.01–2.58 Å
   Mn: 6 O at 2.06–2.61 Å
   V: 4 O at 1.72–1.90 Å
   Cu: 3 to 4 O at 1.87–2.35 Å
   O: 1 V at 1.72–1.90 Å, 0 to 1 Mg at 2.01–2.58 Å, 1 to 2 Mn at 2.06–2.61 Å, 0 to 2 Cu at 1.87–2.35 Å